Mixtures of solids and their lowest-energy products at 0 K (computed, from a machine-learned potential)

CdO + CeO2: no products of lower energy found

9 Sb2O5 + 15 U -> 8 Sb + 5 Sb2O3 + 15 UO2
Formation energies (kcal/mol): Sb2O5 -243.34; U 0.00; Sb 0.00; Sb2O3 -170.83; UO2 -260.55.
ΔE = 8×(0.00) + 5×(-170.83) + 15×(-260.55) − 9×(-243.34) − 15×(0.00) ≈ -2572 ± 18 kcal/mol

SbF3 + LaF3: no products of lower energy found

TbF3 + Hg: no products of lower energy found

MnF2 + 2 K -> Mn + 2 KF
Formation energies (kcal/mol): MnF2 -207; K 0; Mn 0; KF -136.
ΔE = 1×(0) + 2×(-136) − 1×(-207) − 2×(0) = -65 ± 2 kcal/mol

SnCl2 + PaCl5: no products of lower energy found

B2S3 + Hg: no products of lower energy found

FeCl2 + CeCl3: no products of lower energy found

5 Sm2Se3 + 10 P2Se5 -> 26 Se + 20 PSe + Sm10Se19
Formation energies (kcal/mol): Sm2Se3 -250.9; P2Se5 -6.2; Se 0.0; PSe -4.1; Sm10Se19 -1293.2.
ΔE = 26×(0.0) + 20×(-4.1) + 1×(-1293.2) − 5×(-250.9) − 10×(-6.2) ≈ -59 ± 40 kcal/mol

Tl2O + CaO: no products of lower energy found

* * *

Ho2Te3 + Al2Te3: no products of lower energy found
GeI2 + TaI5: no products of lower energy found
CaI2 + Cr: no products of lower energy found
Zr3N4 + CrN: no products of lower energy found
YF3 + Tl: no products of lower energy found
Ce2Se3 + 2 H2Se -> 2 H2 + Se + 2 CeSe2   -54 ± 60 kJ/mol
Cr2Se3 + CaSe: no products of lower energy found
MnO + UO3 -> MnUO4   -61 ± 10 kJ/mol
Li2O + PbO: no products of lower energy found
ThSe2 + W: no products of lower energy found